Relaxed crystal structures (calculated, machine-learned potential, ±0.05 eV per atom)

### BaCaGdNbO6
Space group F-43m (No. 216), 40 atoms in the conventional cell
Cell: a = 8.397 Å
Ba ×4 at 0.2500 0.2500 0.2500
Ca ×4 at 0.2500 0.2500 0.7500
Gd ×4 at 0.0000 0.5000 0.0000
Nb ×4 at 0.0000 0.0000 0.0000
O ×24 at 0.2650 0.5000 0.0000
Volume 148.0 Å³ per formula unit, formation energy −32.55 eV per formula unit
Same arrangement of atoms: KLaFeSnO6, KEuBiZrO6, BaSrNdMnO6, NaTbMnWO6

---

### BaCaGdNbO6
Space group P222 (No. 16), 40 atoms in the conventional cell
Cell: a = 8.269 Å, b = 8.287 Å, c = 8.321 Å
Ba ×1 at 0.0000 0.0000 0.0000
Ba ×1 at 0.5000 0.5000 0.5000
Ba ×1 at 0.0000 0.0000 0.5000
Ba ×1 at 0.5000 0.0000 0.0000
Ca ×1 at 0.5000 0.5000 0.0000
Ca ×1 at 0.5000 0.0000 0.5000
Ca ×1 at 0.0000 0.5000 0.5000
Ca ×1 at 0.0000 0.5000 0.0000
Gd ×4 at 0.2507 0.2540 0.2525
Nb ×4 at 0.7472 0.7420 0.7515
O ×4 at 0.7102 0.7616 0.9849
O ×4 at 0.7866 0.9808 0.7381
O ×4 at 0.9829 0.7001 0.7953
O ×4 at 0.7991 0.7061 0.5186
O ×4 at 0.6875 0.5146 0.7788
O ×4 at 0.5181 0.7941 0.6945
Volume 142.6 Å³ per formula unit, formation energy −33.51 eV per formula unit

---

### BaCaNi3V2H2O10
Space group P1 (No. 1), 19 atoms in the conventional cell
Cell: a = 5.852 Å, b = 5.976 Å, c = 7.116 Å, α = 77.28 °, β = 88.61 °, γ = 61.06 °
Ba ×1 at 0.8666 0.7680 0.4620
Ca ×1 at 0.2149 0.1615 0.6356
V ×1 at 0.4745 0.5569 0.7503
V ×1 at 0.5268 0.4209 0.2635
Ni ×1 at 0.0160 0.9806 0.0141
Ni ×1 at 0.5206 0.9784 0.0239
Ni ×1 at 0.0080 0.4849 0.0136
H ×1 at 0.7408 0.0235 0.7409
H ×1 at 0.2400 0.0058 0.2934
O ×1 at 0.3557 0.8196 0.8811
O ×1 at 0.8341 0.3749 0.7984
O ×1 at 0.6876 0.1377 0.1576
O ×1 at 0.1764 0.6056 0.1912
O ×1 at 0.3019 0.3733 0.8322
O ×1 at 0.7115 0.5929 0.2039
O ×1 at 0.5573 0.2392 0.5072
O ×1 at 0.3482 0.7885 0.5246
O ×1 at 0.8208 0.8786 0.8555
O ×1 at 0.1984 0.1048 0.1592
Volume 211.4 Å³ per formula unit, formation energy −37.78 eV per formula unit